Crystal structures (calculated, ±0.03 eV per atom)

Li3Co2RuO6
Space group C2/m (No. 12), 24 atoms in the conventional cell
Cell: a = 5.119 Å, b = 8.846 Å, c = 5.103 Å, β = 109.71 °
Li ×2 at 0.5000 0.5000 0.0000; neighbours 6 O at 2.09–2.21 Å
Li ×4 at 0.5000 0.1663 0.0000; neighbours 6 O at 2.09–2.19 Å
Co ×4 at 0.5000 0.3328 0.5000; neighbours 6 O at 2.07–2.09 Å
Ru ×2 at 0.5000 0.0000 0.5000; neighbours 6 O at 1.97 Å
O ×4 at 0.2393 0.5000 0.2682; neighbours 1 Ru at 1.97 Å, 2 Co at 2.07 Å, 3 Li at 2.10–2.21 Å
O ×8 at 0.7628 0.3414 0.2635; neighbours 1 Ru at 1.98 Å, 2 Co at 2.08 Å, 3 Li at 2.09–2.19 Å
Volume 108.8 Å³ per formula unit, formation energy -19.01 eV per formula unit

Li2CoS2O8
Space group P2_1/c (No. 14), 26 atoms in the conventional cell
Cell: a = 4.948 Å, b = 8.036 Å, c = 8.716 Å, β = 121.70 °
Li ×4 at 0.5067 0.8666 0.6013; neighbours 5 O at 1.88–2.17 Å
Co ×2 at 0.5000 0.5000 0.5000; neighbours 6 O at 2.07–2.13 Å
S ×4 at 0.8383 0.1968 0.8032; neighbours 4 O at 1.45–1.48 Å
O ×4 at 0.6843 0.0814 0.6526; neighbours 1 S at 1.45 Å, 2 Li at 1.88–1.94 Å
O ×4 at 0.7037 0.3662 0.7472; neighbours 1 S at 1.48 Å, 1 Li at 2.07 Å, 1 Co at 2.13 Å
O ×4 at 0.7871 0.1482 0.9491; neighbours 1 S at 1.47 Å, 1 Co at 2.07 Å, 1 Li at 2.17 Å
O ×4 at 0.1831 0.1999 0.8751; neighbours 1 S at 1.48 Å, 1 Li at 1.96 Å, 1 Co at 2.10 Å
Volume 147.4 Å³ per formula unit, formation energy -24.50 eV per formula unit

LiCo2S3O12
Space group P2_1/c (No. 14), 72 atoms in the conventional cell
Cell: a = 8.235 Å, b = 8.611 Å, c = 14.279 Å, β = 124.69 °
Li ×4 at 0.0113 0.2159 0.3168; neighbours 4 O at 1.94–1.97 Å
Co ×4 at 0.6278 0.4635 0.8845; neighbours 6 O at 1.94–2.05 Å
Co ×4 at 0.8596 0.0346 0.1090; neighbours 6 O at 2.00–2.12 Å
S ×4 at 0.5456 0.7468 0.0065; neighbours 4 O at 1.45–1.48 Å
S ×4 at 0.2597 0.6237 0.6547; neighbours 4 O at 1.44–1.49 Å
S ×4 at 0.9648 0.8887 0.3570; neighbours 4 O at 1.47 Å
O ×4 at 0.6014 0.1346 0.0587; neighbours 1 S at 1.45 Å, 1 Co at 2.01 Å
O ×4 at 0.1718 0.1132 0.6083; neighbours 1 S at 1.47 Å, 1 Co at 2.05 Å
O ×4 at 0.8796 0.4081 0.3139; neighbours 1 S at 1.48 Å, 1 Li at 1.97 Å, 1 Co at 2.08 Å
O ×4 at 0.4618 0.3117 0.8984; neighbours 1 S at 1.48 Å, 1 Co at 1.98 Å
O ×4 at 0.5134 0.6204 0.9286; neighbours 1 S at 1.47 Å, 1 Co at 1.94 Å
O ×4 at 0.3032 0.7923 0.6770; neighbours 1 S at 1.49 Å, 1 Co at 1.96 Å
O ×4 at 0.1687 0.5900 0.5358; neighbours 1 S at 1.44 Å, 1 Co at 2.00 Å
O ×4 at 0.9054 0.0082 0.2694; neighbours 1 S at 1.47 Å, 1 Li at 1.94 Å, 1 Co at 2.11 Å
O ×4 at 0.7460 0.8105 0.0587; neighbours 1 S at 1.48 Å, 1 Li at 1.94 Å, 1 Co at 2.09 Å
O ×4 at 0.9681 0.7361 0.3118; neighbours 1 S at 1.47 Å, 1 Li at 1.95 Å, 1 Co at 2.12 Å
O ×4 at 0.1666 0.9263 0.4538; neighbours 1 S at 1.47 Å, 1 Co at 1.96 Å
O ×4 at 0.4396 0.5300 0.7250; neighbours 1 S at 1.47 Å, 1 Co at 1.98 Å
Volume 208.2 Å³ per formula unit, formation energy -28.44 eV per formula unit

LiCo2S3O12
Space group R-3 (No. 148), 108 atoms in the conventional cell
Cell: a = 8.490 Å, c = 20.707 Å
Li ×3 at 0.3333 0.6667 0.1667; neighbours 6 O at 2.19 Å
Li ×3 at 0.0000 0.0000 0.0000; neighbours 6 O at 2.25 Å
Co ×6 at 0.3333 0.6667 0.8117; neighbours 6 O at 1.93–2.00 Å
Co ×6 at 0.3333 0.6667 0.0241; neighbours 6 O at 2.03–2.08 Å
S ×18 at 0.3688 0.0364 0.0844; neighbours 4 O at 1.44–1.49 Å
O ×18 at 0.3491 0.8558 0.0914; neighbours 1 S at 1.46 Å, 1 Co at 2.08 Å, 1 Li at 2.19 Å
O ×18 at 0.8601 0.3245 0.1425; neighbours 1 S at 1.47 Å, 1 Co at 1.93 Å
O ×18 at 0.5398 0.6686 0.3590; neighbours 1 S at 1.44 Å, 1 Co at 2.03 Å
O ×18 at 0.1853 0.0179 0.0812; neighbours 1 S at 1.49 Å, 1 Co at 2.00 Å, 1 Li at 2.25 Å
Volume 215.4 Å³ per formula unit, formation energy -28.36 eV per formula unit
Same arrangement of atoms: ZnTi2P3O12, MgTi2P3O12, MnTi2P3O12, NiV2P3O12

LiCoS2O8
Space group P1 (No. 1), 36 atoms in the conventional cell
Cell: a = 8.149 Å, b = 8.153 Å, c = 8.781 Å, α = 90.25 °, β = 117.52 °, γ = 119.81 °
Li ×1 at 0.7044 0.3500 0.0616; neighbours 6 O at 1.93–2.14 Å
Li ×1 at 0.1777 0.7490 0.3670; neighbours 4 O at 1.87–2.03 Å
Li ×1 at 0.6202 0.4346 0.3681; neighbours 4 O at 1.86–2.03 Å
Co ×1 at 0.3057 0.1611 0.4724; neighbours 6 O at 1.83–2.09 Å
Co ×1 at 0.2910 0.6466 0.9310; neighbours 6 O at 1.96–2.00 Å
Co ×1 at 0.6983 0.8525 0.5525; neighbours 6 O at 1.91–2.03 Å
S ×1 at 0.2125 0.4576 0.2484; neighbours 4 O at 1.43–1.51 Å
S ×1 at 0.7959 0.7639 0.2512; neighbours 4 O at 1.46–1.50 Å
S ×1 at 0.4966 0.0368 0.2575; neighbours 4 O at 1.44–1.49 Å
S ×1 at 0.4948 0.9549 0.7509; neighbours 4 O at 1.42–1.51 Å
S ×1 at 0.2132 0.2548 0.7628; neighbours 4 O at 1.42–1.53 Å
S ×1 at 0.7975 0.5451 0.7494; neighbours 4 O at 1.42–1.50 Å
O ×1 at 0.8025 0.5086 0.9092; neighbours 1 S at 1.42 Å, 1 Li at 2.02 Å
O ×1 at 0.5936 0.1040 0.9078; neighbours 1 S at 1.42 Å, 1 Li at 1.93 Å
O ×1 at 0.3132 0.3428 0.3118; neighbours 1 S at 1.49 Å, 1 Li at 2.01 Å, 1 Co at 2.05 Å
O ×1 at 0.3970 0.3014 0.9364; neighbours 1 S at 1.42 Å, 1 Li at 2.03 Å
O ×1 at 0.3624 0.6569 0.3892; neighbours 1 S at 1.51 Å, 1 Li at 1.93 Å, 1 Co at 2.03 Å
O ×1 at 0.9966 0.3645 0.2236; neighbours 1 S at 1.43 Å, 1 Li at 2.07 Å
O ×1 at 0.8700 0.6384 0.2357; neighbours 1 S at 1.46 Å, 2 Li at 1.87–2.14 Å
O ×1 at 0.9746 0.9752 0.3134; neighbours 1 S at 1.47 Å, 1 Co at 1.99 Å
O ×1 at 0.6039 0.2352 0.2444; neighbours 1 S at 1.44 Å, 2 Li at 1.86–2.14 Å
O ×1 at 0.6624 0.9864 0.7089; neighbours 1 S at 1.48 Å, 1 Co at 1.96 Å
O ×1 at 0.3095 0.9516 0.5889; neighbours 1 S at 1.51 Å, 1 Li at 1.99 Å, 1 Co at 2.00 Å
O ×1 at 0.2891 0.2925 0.6291; neighbours 1 S at 1.53 Å, 1 Co at 1.83 Å
O ×1 at 0.7266 0.7111 0.3843; neighbours 1 S at 1.50 Å, 1 Li at 1.95 Å, 1 Co at 2.03 Å
O ×1 at 0.6725 0.0172 0.3981; neighbours 1 S at 1.48 Å, 1 Co at 1.93 Å
O ×1 at 0.3338 0.0021 0.3092; neighbours 1 S at 1.49 Å, 1 Li at 2.03 Å, 1 Co at 2.09 Å
O ×1 at 0.3846 0.7518 0.7650; neighbours 1 S at 1.48 Å, 1 Co at 1.96 Å
O ×1 at 0.0275 0.0455 0.6930; neighbours 1 S at 1.46 Å, 1 Co at 1.98 Å
O ×1 at 0.1343 0.3836 0.7578; neighbours 1 S at 1.47 Å, 1 Co at 2.00 Å
O ×1 at 0.0166 0.6373 0.7682; neighbours 1 S at 1.47 Å, 1 Co at 1.98 Å
O ×1 at 0.6413 0.3584 0.5932; neighbours 1 S at 1.50 Å, 1 Co at 2.03 Å, 1 Li at 2.03 Å
O ×1 at 0.6050 0.7227 0.0786; neighbours 1 S at 1.46 Å, 1 Co at 1.99 Å
O ×1 at 0.7197 0.6781 0.6937; neighbours 1 S at 1.49 Å, 1 Co at 1.91 Å
O ×1 at 0.3713 0.8862 0.0862; neighbours 1 S at 1.46 Å, 1 Co at 2.00 Å
O ×1 at 0.2103 0.4880 0.0826; neighbours 1 S at 1.47 Å, 1 Co at 1.96 Å
Volume 142.5 Å³ per formula unit, formation energy -18.93 eV per formula unit

Li2CoS2O8
Space group Pbca (No. 61), 104 atoms in the conventional cell
Cell: a = 9.062 Å, b = 13.551 Å, c = 9.160 Å
Li ×8 at 0.7795 0.1259 0.4665; neighbours 6 O at 2.04–2.28 Å
Li ×8 at 0.0450 0.1278 0.2774; neighbours 5 O at 1.95–2.39 Å
Co ×8 at 0.8980 0.3770 0.3602; neighbours 6 O at 2.03–2.12 Å
S ×8 at 0.9299 0.7718 0.4258; neighbours 4 O at 1.46–1.49 Å
S ×8 at 0.3127 0.0093 0.3386; neighbours 4 O at 1.47 Å
O ×8 at 0.3014 0.0228 0.4976; neighbours 1 S at 1.47 Å, 1 Co at 2.07 Å, 1 Li at 2.17 Å
O ×8 at 0.0008 0.1534 0.4822; neighbours 1 S at 1.46 Å, 2 Li at 1.95–2.04 Å
O ×8 at 0.5371 0.1698 0.4763; neighbours 1 S at 1.49 Å, 1 Co at 2.06 Å, 2 Li at 2.28–2.39 Å
O ×8 at 0.7674 0.7777 0.4290; neighbours 1 S at 1.47 Å, 1 Co at 2.11 Å, 1 Li at 2.13 Å
O ×8 at 0.2693 0.4171 0.3109; neighbours 1 S at 1.48 Å, 1 Co at 2.03 Å, 1 Li at 2.12 Å
O ×8 at 0.0322 0.4969 0.2925; neighbours 1 S at 1.48 Å, 1 Li at 2.01 Å, 1 Co at 2.12 Å
O ×8 at 0.9852 0.7773 0.2746; neighbours 1 S at 1.47 Å, 1 Li at 2.10 Å, 1 Co at 2.12 Å
O ×8 at 0.2535 0.0938 0.2578; neighbours 1 S at 1.47 Å, 2 Li at 1.95–2.11 Å
Volume 140.6 Å³ per formula unit, formation energy -24.46 eV per formula unit

Li2Co2S3O12
Space group Pbca (No. 61), 152 atoms in the conventional cell
Cell: a = 8.500 Å, b = 8.622 Å, c = 23.581 Å
Li ×8 at 0.5361 0.6285 0.2909; neighbours 4 O at 1.92–1.95 Å
Li ×8 at 0.6448 0.5666 0.5090; neighbours 4 O at 1.91–2.02 Å
Co ×8 at 0.5022 0.3992 0.0624; neighbours 6 O at 2.02–2.20 Å
Co ×8 at 0.4991 0.8027 0.1787; neighbours 6 O at 2.03–2.13 Å
S ×8 at 0.6423 0.9518 0.3003; neighbours 4 O at 1.45–1.48 Å
S ×8 at 0.6490 0.2541 0.4458; neighbours 4 O at 1.45–1.51 Å
S ×8 at 0.6987 0.0976 0.1147; neighbours 4 O at 1.45–1.48 Å
O ×8 at 0.5614 0.3923 0.4620; neighbours 1 S at 1.46 Å, 2 Li at 1.91–2.00 Å
O ×8 at 0.5794 0.1006 0.2796; neighbours 1 S at 1.47 Å, 1 Li at 1.95 Å, 1 Co at 2.11 Å
O ×8 at 0.5815 0.1118 0.4739; neighbours 1 S at 1.51 Å, 2 Co at 2.14–2.20 Å
O ×8 at 0.5814 0.9134 0.3559; neighbours 1 S at 1.45 Å, 1 Co at 2.06 Å
O ×8 at 0.5939 0.1881 0.0786; neighbours 1 S at 1.46 Å, 1 Co at 2.02 Å
O ×8 at 0.5941 0.8274 0.2606; neighbours 1 S at 1.48 Å, 1 Li at 1.92 Å, 1 Co at 2.10 Å
O ×8 at 0.6035 0.0161 0.1578; neighbours 1 S at 1.48 Å, 1 Li at 1.95 Å, 1 Co at 2.10 Å
O ×8 at 0.6473 0.2306 0.3850; neighbours 1 S at 1.45 Å, 1 Co at 2.05 Å
O ×8 at 0.6842 0.4613 0.3004; neighbours 1 S at 1.48 Å, 1 Li at 1.93 Å, 1 Co at 2.13 Å
O ×8 at 0.6859 0.6935 0.1433; neighbours 1 S at 1.45 Å, 1 Co at 2.03 Å
O ×8 at 0.6879 0.7660 0.4672; neighbours 1 S at 1.48 Å, 1 Li at 2.02 Å, 1 Co at 2.10 Å
O ×8 at 0.7241 0.4830 0.0769; neighbours 1 S at 1.48 Å, 1 Li at 2.00 Å, 1 Co at 2.05 Å
Volume 216.0 Å³ per formula unit, formation energy -33.66 eV per formula unit

Li2Co2S3O12
Space group Pbcn (No. 60), 76 atoms in the conventional cell
Cell: a = 12.145 Å, b = 8.533 Å, c = 8.697 Å
Li ×8 at 0.6814 0.7141 0.2764; neighbours 4 O at 1.90–1.94 Å
Co ×8 at 0.6117 0.7530 0.9591; neighbours 6 O at 2.02–2.15 Å
S ×4 at 0.5000 0.9526 0.2500; neighbours 4 O at 1.45–1.48 Å
S ×8 at 0.6485 0.6041 0.6045; neighbours 4 O at 1.45–1.48 Å
O ×8 at 0.5351 0.6430 0.5711; neighbours 1 S at 1.45 Å, 1 Co at 2.03 Å
O ×8 at 0.5609 0.0450 0.3613; neighbours 1 S at 1.45 Å, 1 Co at 2.02 Å
O ×8 at 0.5800 0.8491 0.1712; neighbours 1 S at 1.48 Å, 1 Li at 1.92 Å, 1 Co at 2.05 Å
O ×8 at 0.6626 0.5677 0.1091; neighbours 1 S at 1.48 Å, 1 Li at 1.93 Å, 1 Co at 2.14 Å
O ×8 at 0.6830 0.6683 0.7546; neighbours 1 S at 1.48 Å, 1 Li at 1.94 Å, 1 Co at 2.11 Å
O ×8 at 0.7205 0.3310 0.9832; neighbours 1 S at 1.48 Å, 1 Li at 1.90 Å, 1 Co at 2.15 Å
Volume 225.3 Å³ per formula unit, formation energy -33.58 eV per formula unit